Relaxed crystal structures (calculated, from a machine-learned potential, ±1.2 kcal/mol per atom)

K3IrC4Cl2O9
Space group C2/c (No. 15), 152 atoms in the conventional cell
Cell: a = 27.077 Å, b = 7.544 Å, c = 13.942 Å, β = 120.49 °
K ×8; neighbours 7 O at 2.67–3.37 Å, 2 Cl at 3.14–3.19 Å
K ×8; neighbours 6 O at 2.73–3.39 Å, 4 Cl at 3.10–3.56 Å
K ×8; neighbours 6 O at 2.71–2.96 Å, 2 Cl at 3.09–3.16 Å
Ir ×8; neighbours 4 O at 2.03–2.05 Å, 2 Cl at 2.34 Å
C ×8; neighbours 2 O at 1.23–1.29 Å, 1 C at 1.55 Å
C ×8; neighbours 2 O at 1.23–1.28 Å, 1 C at 1.55 Å
C ×8; neighbours 2 O at 1.22–1.29 Å, 1 C at 1.55 Å
C ×8; neighbours 2 O at 1.23–1.29 Å, 1 C at 1.55 Å
Cl ×8; neighbours 1 Ir at 2.34 Å, 4 K at 3.09–3.20 Å
Cl ×8; neighbours 1 Ir at 2.34 Å, 4 K at 3.10–3.56 Å
O ×8; neighbours 1 C at 1.29 Å, 1 Ir at 2.04 Å, 2 K at 2.79–2.97 Å
O ×8; neighbours 1 C at 1.23 Å, 3 K at 2.71–2.95 Å
O ×8; neighbours 1 C at 1.28 Å, 1 Ir at 2.04 Å, 1 K at 2.85 Å
O ×8; neighbours 1 C at 1.23 Å, 2 K at 2.73–2.81 Å
O ×8; neighbours 1 C at 1.29 Å, 1 Ir at 2.03 Å, 2 K at 2.82–3.39 Å
O ×8; neighbours 1 C at 1.22 Å, 2 K at 2.67–2.73 Å
O ×8; neighbours 1 C at 1.29 Å, 1 Ir at 2.05 Å, 2 K at 2.96–3.07 Å
O ×8; neighbours 1 C at 1.23 Å, 4 K at 2.75–3.37 Å
O ×8; neighbours 1 O at 1.21 Å, 1 K at 3.07 Å
Volume 306.8 Å³ per formula unit, formation energy -625 kcal/mol

---

ZnMo2O4
Space group Cm (No. 8), 84 atoms in the conventional cell
Cell: a = 10.319 Å, b = 5.867 Å, c = 15.296 Å, β = 91.16 °
Zn ×2; neighbours 4 O at 1.91–1.98 Å
Zn ×2; neighbours 4 O at 1.93 Å
Zn ×2; neighbours 6 O at 2.07–2.15 Å
Zn ×2; neighbours 4 O at 1.88–1.90 Å
Zn ×2; neighbours 4 O at 1.83–1.85 Å
Zn ×2; neighbours 4 O at 1.95 Å
Mo ×4; neighbours 6 O at 2.06–2.21 Å, 3 Mo at 2.64–2.79 Å
Mo ×4; neighbours 6 O at 2.01–2.17 Å, 2 Mo at 2.52–2.64 Å
Mo ×2; neighbours 6 O at 2.07–2.15 Å, 3 Mo at 2.65–2.79 Å
Mo ×2; neighbours 6 O at 2.05–2.27 Å, 3 Mo at 2.79 Å
Mo ×4; neighbours 6 O at 2.05–2.16 Å, 3 Mo at 2.58–2.61 Å
Mo ×2; neighbours 6 O at 2.04–2.15 Å, 2 Mo at 2.64 Å
Mo ×2; neighbours 6 O at 2.05–2.17 Å, 3 Mo at 2.57–2.61 Å
Mo ×2; neighbours 6 O at 2.02–2.15 Å, 3 Mo at 2.57 Å
Mo ×2; neighbours 4 O at 2.03 Å
O ×4; neighbours 2 Zn at 1.93–2.07 Å, 2 Mo at 2.08 Å
O ×2; neighbours 1 Zn at 1.93 Å, 3 Mo at 2.06 Å
O ×2; neighbours 2 Zn at 1.91–2.15 Å, 2 Mo at 2.06 Å
O ×4; neighbours 1 Zn at 1.85 Å, 3 Mo at 2.06 Å
O ×4; neighbours 1 Zn at 1.94 Å, 3 Mo at 2.15–2.23 Å
O ×2; neighbours 1 Zn at 1.85 Å, 3 Mo at 2.05–2.07 Å
O ×2; neighbours 4 Mo at 2.04–2.21 Å
O ×2; neighbours 1 Zn at 1.93 Å, 3 Mo at 2.17–2.27 Å
O ×2; neighbours 1 Zn at 1.88 Å, 3 Mo at 2.13–2.15 Å
O ×4; neighbours 1 Zn at 1.96 Å, 3 Mo at 2.10–2.15 Å
O ×4; neighbours 1 Zn at 1.90 Å, 3 Mo at 2.02–2.06 Å
O ×2; neighbours 1 Zn at 1.95 Å, 3 Mo at 2.12–2.14 Å
O ×2; neighbours 1 Zn at 1.83 Å, 3 Mo at 2.01–2.04 Å
O ×2; neighbours 1 Zn at 1.98 Å, 3 Mo at 2.07–2.09 Å
O ×2; neighbours 1 Zn at 1.90 Å, 3 Mo at 2.02–2.05 Å
O ×4; neighbours 3 Mo at 2.03–2.15 Å, 1 Zn at 2.11 Å
O ×2; neighbours 1 Zn at 1.95 Å, 3 Mo at 2.15–2.17 Å
O ×2; neighbours 3 Mo at 2.03–2.16 Å, 1 Zn at 2.13 Å
Volume 77.2 Å³ per formula unit, formation energy -284 kcal/mol

---

NbTc2Sn
Space group Imm2 (No. 44), 8 atoms in the conventional cell
Cell: a = 3.275 Å, b = 4.329 Å, c = 9.143 Å
Nb ×2; neighbours 8 Tc at 2.72–3.20 Å, 4 Sn at 2.90–3.07 Å, 2 Nb at 3.27 Å
Tc ×2; neighbours 4 Sn at 2.71 Å, 4 Nb at 2.76–3.20 Å, 6 Tc at 2.78–3.27 Å
Tc ×2; neighbours 4 Nb at 2.72 Å, 6 Tc at 2.78–3.27 Å, 4 Sn at 2.81–3.15 Å
Sn ×2; neighbours 8 Tc at 2.71–3.15 Å, 4 Nb at 2.90–3.07 Å, 2 Sn at 3.27 Å
Volume 64.8 Å³ per formula unit, formation energy -16 kcal/mol

---

Na4CaMgSiS2O12
Space group P1 (No. 1), 126 atoms in the conventional cell
Cell: a = 8.954 Å, b = 9.051 Å, c = 21.372 Å, α = 89.64 °, β = 89.78 °, γ = 60.78 °
Na: neighbours 5 to 8 O at 2.16–3.04 Å
Ca: neighbours 7 to 8 O at 2.20–2.74 Å
Mg: neighbours 6 O at 1.94–2.42 Å
Si: neighbours 4 O at 1.61–1.66 Å
S: neighbours 4 O at 1.46–1.49 Å
O: neighbours 0 to 1 Si at 1.61–1.66 Å, 0 to 1 Mg at 1.94–2.42 Å, 1 to 4 Na at 2.16–3.04 Å, 0 to 1 S at 1.46–1.49 Å, 0 to 2 Ca at 2.20–2.74 Å
Volume 251.9 Å³ per formula unit, formation energy -1176 kcal/mol